# Crystal structures (computed, from a machine-learned potential, ±1.2 kcal/mol per atom)

### Cs2PbO3
Space group Cmcm (No. 63), 24 atoms in the conventional cell
Cell: a = 11.233 Å, b = 7.761 Å, c = 6.008 Å
Cs ×8; neighbours 7 O at 2.94–3.52 Å
Pb ×4; neighbours 5 O at 2.02–2.17 Å
O ×4; neighbours 1 Pb at 2.02 Å, 6 Cs at 2.94–3.52 Å
O ×8; neighbours 2 Pb at 2.17 Å, 4 Cs at 3.04–3.15 Å
Volume 130.9 Å³ per formula unit, formation energy -195 kcal/mol

### SCl4
Space group P-43n (No. 218), 160 atoms in the conventional cell
Cell: a = 15.807 Å
S ×8; neighbours 3 Cl at 2.04 Å
S ×24; neighbours 3 Cl at 2.02 Å
Cl ×24; neighbours 1 S at 2.02 Å
Cl ×24; neighbours 1 S at 2.03 Å
Cl ×24; neighbours 1 S at 2.04 Å
Cl ×8
Cl ×24; neighbours 1 S at 2.02 Å
Cl ×24
Volume 123.4 Å³ per formula unit, formation energy -27 kcal/mol

### DyB2
Space group P6/mmm (No. 191), 3 atoms in the conventional cell
Cell: a = 3.273 Å, c = 3.840 Å
Dy ×1; neighbours 12 B at 2.69 Å, 8 Dy at 3.27–3.84 Å
B ×2; neighbours 3 B at 1.89 Å, 6 Dy at 2.69 Å
Volume 35.6 Å³ per formula unit, formation energy -45 kcal/mol

### Na2LiH8P3O13
Space group P-1 (No. 2), 54 atoms in the conventional cell
Cell: a = 6.868 Å, b = 9.291 Å, c = 9.743 Å, α = 94.91 °, β = 104.40 °, γ = 108.08 °
Na ×2; neighbours 6 O at 2.35–2.48 Å
Na ×2; neighbours 6 O at 2.32–2.51 Å
Li ×2; neighbours 4 O at 1.87–1.95 Å
P ×2; neighbours 4 O at 1.48–1.61 Å
P ×2; neighbours 4 O at 1.48–1.60 Å
P ×2; neighbours 4 O at 1.48–1.62 Å
H ×2; neighbours 1 O at 0.97 Å
H ×2; neighbours 1 O at 0.98 Å
H ×2; neighbours 1 O at 0.97 Å
H ×2; neighbours 1 O at 0.97 Å
H ×2; neighbours 1 O at 0.97 Å
H ×2; neighbours 1 O at 0.98 Å
H ×2; neighbours 1 O at 0.97 Å
H ×2; neighbours 1 O at 0.97 Å
O ×2; neighbours 2 P at 1.60 Å
O ×2; neighbours 2 P at 1.61 Å
O ×2; neighbours 1 P at 1.48 Å, 2 Na at 2.46 Å
O ×2; neighbours 1 P at 1.48 Å, 2 Na at 2.32–2.35 Å
O ×2; neighbours 2 P at 1.60–1.62 Å
O ×2; neighbours 1 P at 1.49 Å, 1 Li at 1.91 Å
O ×2; neighbours 1 P at 1.48 Å
O ×2; neighbours 1 P at 1.48 Å, 1 Li at 1.87 Å, 1 Na at 2.48 Å
O ×2; neighbours 1 P at 1.48 Å, 3 Na at 2.40–2.48 Å
O ×2; neighbours 2 H at 0.97 Å, 1 Li at 1.95 Å, 1 Na at 2.42 Å
O ×2; neighbours 2 H at 0.97 Å, 2 Na at 2.40–2.51 Å
O ×2; neighbours 2 H at 0.97 Å, 1 Li at 1.94 Å
O ×2; neighbours 2 H at 0.97 Å, 1 Na at 2.43 Å
Volume 281.7 Å³ per formula unit, formation energy -1192 kcal/mol

### Cs2CaSnCl6
Space group Fm-3m (No. 225), 40 atoms in the conventional cell
Cell: a = 10.898 Å
Cs ×8; neighbours 12 Cl at 3.85 Å
Ca ×4; neighbours 6 Cl at 2.68 Å
Sn ×4; neighbours 6 Cl at 2.77 Å
Cl ×24; neighbours 1 Ca at 2.68 Å, 1 Sn at 2.77 Å, 4 Cs at 3.85 Å
Volume 323.6 Å³ per formula unit, formation energy -491 kcal/mol

### Ba2CuTeO6
Space group P-1 (No. 2), 20 atoms in the conventional cell
Cell: a = 5.696 Å, b = 5.834 Å, c = 10.044 Å, α = 74.18 °, β = 88.72 °, γ = 60.93 °
Ba ×2; neighbours 12 O at 2.72–3.39 Å
Ba ×2; neighbours 12 O at 2.76–3.26 Å
Cu ×2; neighbours 5 O at 1.96–2.22 Å
Te ×1; neighbours 6 O at 1.90–1.94 Å
Te ×1; neighbours 6 O at 1.92 Å
O ×2; neighbours 1 Te at 1.92 Å, 4 Ba at 2.72–2.89 Å
O ×2; neighbours 1 Te at 1.93 Å, 1 Cu at 1.96 Å, 4 Ba at 2.77–3.26 Å
O ×2; neighbours 1 Te at 1.93 Å, 1 Cu at 2.03 Å, 4 Ba at 2.76–3.16 Å
O ×2; neighbours 1 Te at 1.90 Å, 1 Cu at 2.22 Å, 4 Ba at 2.75–3.26 Å
O ×2; neighbours 1 Te at 1.94 Å, 1 Cu at 1.96 Å, 4 Ba at 2.78–3.39 Å
O ×2; neighbours 1 Te at 1.92 Å, 1 Cu at 2.07 Å, 4 Ba at 2.81–3.03 Å
Volume 139.1 Å³ per formula unit, formation energy -487 kcal/mol

### Na6CaTi3Si4S2O24
Space group P1 (No. 1), 120 atoms in the conventional cell
Cell: a = 8.837 Å, b = 8.877 Å, c = 22.020 Å, α = 89.23 °, β = 88.96 °, γ = 60.29 °
Na: neighbours 5 to 8 O at 2.20–3.05 Å
Ca: neighbours 6 O at 2.19–2.39 Å
Ti: neighbours 6 O at 1.77–2.50 Å
Si: neighbours 4 O at 1.56–1.71 Å
S: neighbours 4 O at 1.44–1.49 Å
O: neighbours 0 to 1 S at 1.44–1.49 Å, 0 to 1 Ca at 2.19–2.39 Å, 0 to 3 Na at 2.20–3.05 Å, 0 to 1 Si at 1.56–1.71 Å, 0 to 1 Ti at 1.77–2.50 Å
Volume 500.0 Å³ per formula unit, formation energy -2468 kcal/mol

### Nb4Al
Space group Fmmm (No. 69), 20 atoms in the conventional cell
Cell: a = 3.417 Å, b = 4.441 Å, c = 22.931 Å
Nb ×8; neighbours 4 Al at 2.78–3.12 Å, 10 Nb at 2.80–3.42 Å
Nb ×8; neighbours 14 Nb at 2.80–3.42 Å
Al ×4; neighbours 8 Nb at 2.78–3.12 Å, 4 Al at 2.80 Å
Volume 87.0 Å³ per formula unit, formation energy -12 kcal/mol

* * *

# Crystal structures (±5 kJ/mol per atom)

Li2CuH14C4N6O8
Space group P2_1/c (No. 14), 70 atoms in the conventional cell
Cell: a = 3.380 Å, b = 13.141 Å, c = 13.043 Å, β = 90.87 °
Li ×4; neighbours 4 O at 1.90–2.23 Å
Cu ×2; neighbours 4 N at 1.95 Å
H ×4; neighbours 1 O at 0.98 Å
H ×4; neighbours 1 O at 0.97 Å
H ×4; neighbours 1 N at 1.01 Å
H ×4; neighbours 1 O at 0.97 Å
H ×4; neighbours 1 O at 0.99 Å
H ×4; neighbours 1 N at 1.01 Å
H ×4; neighbours 1 N at 1.01 Å
C ×4; neighbours 1 O at 1.30 Å, 2 N at 1.30–1.38 Å
C ×4; neighbours 1 O at 1.27 Å, 2 N at 1.31–1.39 Å
N ×4; neighbours 1 H at 1.01 Å, 1 C at 1.31 Å, 1 Cu at 1.95 Å
N ×4; neighbours 1 H at 1.01 Å, 2 C at 1.38 Å
N ×4; neighbours 1 H at 1.01 Å, 1 C at 1.30 Å, 1 Cu at 1.95 Å
O ×4; neighbours 1 C at 1.27 Å, 1 Li at 1.90 Å
O ×4; neighbours 2 H at 0.97 Å, 1 Li at 1.93 Å
O ×4; neighbours 1 C at 1.30 Å, 2 Li at 2.09–2.23 Å
O ×4; neighbours 2 H at 0.97–0.99 Å
Volume 289.7 Å³ per formula unit, formation energy −2769 kJ/mol

KAgCl3
Space group P-1 (No. 2), 10 atoms in the conventional cell
Cell: a = 6.881 Å, b = 7.053 Å, c = 7.071 Å, α = 64.07 °, β = 61.19 °, γ = 60.96 °
K ×2; neighbours 11 Cl at 3.15–3.99 Å
Ag ×1; neighbours 6 Cl at 2.38–2.82 Å
Ag ×1; neighbours 6 Cl at 2.38–2.81 Å
Cl ×2; neighbours 2 Ag at 2.38–2.81 Å, 4 K at 3.16–3.99 Å
Cl ×2; neighbours 2 Ag at 2.38–2.82 Å, 4 K at 3.15–3.96 Å
Cl ×2; neighbours 2 Ag at 2.47 Å, 3 K at 3.31–3.45 Å
Volume 126.7 Å³ per formula unit, formation energy −567 kJ/mol

Mg2SnWO6
Space group P2_1 (No. 4), 20 atoms in the conventional cell
Cell: a = 5.925 Å, b = 5.536 Å, c = 8.036 Å, β = 94.25 °
Mg ×2; neighbours 5 O at 2.01–2.07 Å
Mg ×2; neighbours 5 O at 1.95–2.32 Å
Sn ×2; neighbours 4 O at 2.14–2.65 Å
W ×2; neighbours 6 O at 1.77–2.23 Å
O ×2; neighbours 1 Mg at 2.02 Å, 1 W at 2.15 Å, 2 Sn at 2.19–2.30 Å
O ×2; neighbours 1 W at 1.77 Å, 1 Mg at 1.95 Å
O ×2; neighbours 1 W at 1.84 Å, 2 Mg at 2.02–2.06 Å
O ×2; neighbours 1 W at 1.91 Å, 2 Mg at 2.04–2.07 Å, 1 Sn at 2.65 Å
O ×2; neighbours 2 Mg at 2.01–2.06 Å, 1 Sn at 2.14 Å, 1 W at 2.23 Å
O ×2; neighbours 1 W at 1.82 Å, 2 Mg at 2.00–2.32 Å
Volume 131.4 Å³ per formula unit, formation energy −2262 kJ/mol

Rb2CoO3
Space group P2_1/c (No. 14), 72 atoms in the conventional cell
Cell: a = 6.522 Å, b = 13.442 Å, c = 16.741 Å, β = 106.65 °
Rb ×4; neighbours 6 O at 2.86–2.95 Å
Rb ×4; neighbours 6 O at 2.75–3.41 Å
Rb ×4; neighbours 7 O at 2.77–3.43 Å
Rb ×4; neighbours 7 O at 2.86–3.67 Å
Rb ×4; neighbours 7 O at 2.73–3.49 Å
Rb ×4; neighbours 6 O at 2.72–3.44 Å
Co ×4; neighbours 4 O at 1.75–1.85 Å
Co ×4; neighbours 4 O at 1.74–1.85 Å
Co ×4; neighbours 4 O at 1.75–1.84 Å
O ×4; neighbours 1 Co at 1.75 Å, 5 Rb at 2.77–3.41 Å
O ×4; neighbours 1 Co at 1.77 Å, 5 Rb at 2.83–2.90 Å
O ×4; neighbours 1 Co at 1.76 Å, 5 Rb at 2.88–3.05 Å
O ×4; neighbours 2 Co at 1.85 Å, 5 Rb at 2.90–3.67 Å
O ×4; neighbours 2 Co at 1.83 Å, 3 Rb at 2.73–3.43 Å
O ×4; neighbours 1 Co at 1.75 Å, 5 Rb at 2.85–3.49 Å
O ×4; neighbours 1 Co at 1.76 Å, 5 Rb at 2.86–3.08 Å
O ×4; neighbours 1 Co at 1.74 Å, 4 Rb at 2.72–3.31 Å
O ×4; neighbours 2 Co at 1.84 Å, 2 Rb at 2.77–2.89 Å
Volume 117.2 Å³ per formula unit, formation energy −792 kJ/mol